## Crystal structures (calculated, machine-learned potential, ±1.2 kcal/mol per atom)

### SmHCO4
Space group P2_12_12_1 (No. 19), 28 atoms in the conventional cell
Cell: a = 4.881 Å, b = 7.127 Å, c = 8.342 Å
Sm ×4 at 0.5029 0.8908 0.1670; neighbours 10 O at 2.32–2.77 Å
H ×4 at 0.6372 0.7476 0.4738; neighbours 1 O at 0.97 Å
C ×4 at 0.9977 0.0515 0.3222; neighbours 3 O at 1.27 Å
O ×4 at 0.0043 0.9514 0.1958; neighbours 1 C at 1.27 Å, 2 Sm at 2.48 Å
O ×4 at 0.4993 0.7084 0.3967; neighbours 1 H at 0.97 Å, 2 Sm at 2.32 Å
O ×4 at 0.7656 0.0955 0.3844; neighbours 1 C at 1.28 Å, 3 Sm at 2.52–2.66 Å
O ×4 at 0.7200 0.4011 0.6072; neighbours 1 C at 1.28 Å, 3 Sm at 2.53–2.77 Å
Volume 72.6 Å³ per formula unit, formation energy -387 kcal/mol

### SmH3C3O6
Space group R3m (No. 160), 39 atoms in the conventional cell
Cell: a = 10.462 Å, c = 4.012 Å
Sm ×3 at 0.3333 0.6667 0.8280; neighbours 9 O at 2.42–2.53 Å
H ×9 at 0.6551 0.8275 0.3600; neighbours 1 C at 1.09 Å
C ×9 at 0.4867 0.5133 0.2851; neighbours 1 H at 1.09 Å, 2 O at 1.25–1.27 Å
O ×9 at 0.8317 0.9158 0.6642; neighbours 1 C at 1.27 Å, 2 Sm at 2.51–2.53 Å
O ×9 at 0.5334 0.4666 0.5146; neighbours 1 C at 1.25 Å, 1 Sm at 2.42 Å
Volume 126.8 Å³ per formula unit, formation energy -481 kcal/mol

### SnH8C4O4
Space group Pnma (No. 62), 68 atoms in the conventional cell
Cell: a = 12.106 Å, b = 9.396 Å, c = 5.765 Å
Sn ×4 at 0.6983 0.2500 0.0754; neighbours 2 C at 2.10 Å, 4 O at 2.23 Å
H ×8 at 0.1762 0.6553 0.5786; neighbours 1 C at 1.09 Å
H ×8 at 0.5867 0.5567 0.5376; neighbours 1 C at 1.10 Å
H ×8 at 0.4849 0.8448 0.1230; neighbours 1 C at 1.09 Å
H ×4 at 0.0950 0.2500 0.8326; neighbours 1 C at 1.09 Å
H ×4 at 0.0894 0.7500 0.7727; neighbours 1 C at 1.09 Å
C ×4 at 0.5644 0.2500 0.8446; neighbours 3 H at 1.09 Å, 1 Sn at 2.10 Å
C ×4 at 0.8308 0.2500 0.3139; neighbours 3 H at 1.09 Å, 1 Sn at 2.11 Å
C ×8 at 0.3600 0.4850 0.6001; neighbours 1 H at 1.10 Å, 2 O at 1.26 Å
O ×8 at 0.7294 0.9218 0.3559; neighbours 1 C at 1.26 Å, 1 Sn at 2.23 Å
O ×8 at 0.1053 0.4067 0.2049; neighbours 1 C at 1.26 Å, 1 Sn at 2.24 Å
Volume 163.9 Å³ per formula unit, formation energy -244 kcal/mol

### SnH2C4O3
Space group P2_1/c (No. 14), 40 atoms in the conventional cell
Cell: a = 4.892 Å, b = 12.244 Å, c = 9.779 Å, β = 119.74 °
Sn ×4 at 0.6154 0.7744 0.6616; neighbours 3 C at 2.11 Å, 2 O at 2.17–2.25 Å
H ×4 at 0.7547 0.9674 0.8280; neighbours 1 O at 0.99 Å
H ×4 at 0.6495 0.0165 0.6589; neighbours 1 O at 0.97 Å
C ×4 at 0.5863 0.5543 0.5341; neighbours 2 O at 1.23–1.28 Å, 1 C at 1.54 Å
C ×4 at 0.3765 0.8105 0.4172; neighbours 2 C at 1.46 Å, 1 Sn at 2.12 Å
C ×4 at 0.3755 0.7531 0.7902; neighbours 2 C at 1.33–1.46 Å, 1 Sn at 2.12 Å
C ×4 at 0.1055 0.7473 0.7922; neighbours 2 C at 1.33–1.46 Å, 1 Sn at 2.11 Å
O ×4 at 0.5114 0.6012 0.6273; neighbours 1 C at 1.28 Å, 1 Sn at 2.17 Å
O ×4 at 0.7744 0.5894 0.4957; neighbours 1 C at 1.23 Å
O ×4 at 0.7340 0.9516 0.7243; neighbours 2 H at 0.97 Å, 1 Sn at 2.25 Å
Volume 127.1 Å³ per formula unit, formation energy -35 kcal/mol

### SnVH9C3O3
Space group P2_1/c (No. 14), 136 atoms in the conventional cell
Cell: a = 13.222 Å, b = 11.248 Å, c = 10.980 Å, β = 113.55 °
V ×4 at 0.3153 0.2355 0.2800; neighbours 4 O at 1.64–1.79 Å
V ×4 at 0.8348 0.7096 0.0407; neighbours 4 O at 1.64–1.80 Å
Sn ×4 at 0.5199 0.4700 0.2516; neighbours 3 C at 2.12 Å, 2 O at 2.22–2.26 Å
Sn ×4 at 0.0408 0.5723 0.7884; neighbours 3 C at 2.12 Å, 2 O at 2.23–2.31 Å
H ×4 at 0.0957 0.6090 0.2309; neighbours 1 C at 1.09 Å
H ×4 at 0.1721 0.7548 0.9200; neighbours 1 C at 1.09 Å
H ×4 at 0.8708 0.5124 0.8506; neighbours 1 C at 1.09 Å
H ×4 at 0.6794 0.4530 0.9166; neighbours 1 C at 1.09 Å
H ×4 at 0.3450 0.5941 0.2468; neighbours 1 C at 1.09 Å
H ×4 at 0.9628 0.2725 0.5834; neighbours 1 C at 1.09 Å
H ×4 at 0.8680 0.1719 0.4687; neighbours 1 C at 1.09 Å
H ×4 at 0.7907 0.0226 0.7799; neighbours 1 C at 1.09 Å
H ×4 at 0.5057 0.7744 0.4000; neighbours 1 C at 1.09 Å
H ×4 at 0.1061 0.8971 0.0890; neighbours 1 C at 1.09 Å
H ×4 at 0.8256 0.5132 0.6749; neighbours 1 C at 1.09 Å
H ×4 at 0.0906 0.4476 0.6093; neighbours 1 C at 1.09 Å
H ×4 at 0.4073 0.6722 0.1532; neighbours 1 C at 1.09 Å
H ×4 at 0.7106 0.0396 0.9645; neighbours 1 C at 1.09 Å
H ×4 at 0.6363 0.1842 0.6709; neighbours 1 C at 1.09 Å
H ×4 at 0.3851 0.0418 0.9918; neighbours 1 C at 1.09 Å
H ×4 at 0.6075 0.1165 1.0000; neighbours 1 C at 1.09 Å
H ×4 at 0.4581 0.6060 0.9688; neighbours 1 C at 1.09 Å
C ×4 at 0.6257 0.0366 0.9564; neighbours 3 H at 1.09 Å, 1 Sn at 2.12 Å
C ×4 at 0.8919 0.4868 0.7680; neighbours 3 H at 1.09 Å, 1 Sn at 2.12 Å
C ×4 at 0.8963 0.2095 0.5682; neighbours 3 H at 1.09 Å, 1 Sn at 2.12 Å
C ×4 at 0.5519 0.3486 0.1228; neighbours 3 H at 1.09 Å, 1 Sn at 2.13 Å
C ×4 at 0.3815 0.5854 0.1742; neighbours 3 H at 1.09 Å, 1 Sn at 2.12 Å
C ×4 at 0.1212 0.9686 0.1608; neighbours 3 H at 1.09 Å, 1 Sn at 2.12 Å
O ×4 at 0.4079 0.3371 0.2908; neighbours 1 V at 1.64 Å, 1 Sn at 2.26 Å
O ×4 at 0.9451 0.7833 0.1371; neighbours 1 V at 1.64 Å, 1 Sn at 2.31 Å
O ×4 at 0.2773 0.2482 0.9188; neighbours 2 V at 1.77–1.79 Å
O ×4 at 0.1415 0.0648 0.4330; neighbours 1 V at 1.66 Å, 1 Sn at 2.23 Å
O ×4 at 0.6312 0.6019 0.2178; neighbours 1 V at 1.66 Å, 1 Sn at 2.22 Å
O ×4 at 0.8033 0.7457 0.8699; neighbours 2 V at 1.78–1.80 Å
Volume 187.1 Å³ per formula unit, formation energy -259 kcal/mol

### Sn4V2H24C8O9
Space group P1 (No. 1), 188 atoms in the conventional cell
Cell: a = 12.505 Å, b = 13.165 Å, c = 13.197 Å, α = 90.01 °, β = 90.02 °, γ = 90.00 °
V: neighbours 4 O at 1.66–1.78 Å
Sn: neighbours 3 to 4 O at 2.00–2.42 Å, 2 C at 2.11 Å
H: neighbours 1 C at 1.09 Å
C: neighbours 3 H at 1.09 Å, 1 Sn at 2.11 Å
O: neighbours 0 to 3 Sn at 2.00–2.42 Å, 0 to 2 V at 1.66–1.78 Å
Volume 543.1 Å³ per formula unit, formation energy -740 kcal/mol

* * *

## Crystal structures (±0.05 eV per atom)

SrH6C4O7
Space group C2/c (No. 15), 72 atoms in the conventional cell
Cell: a = 13.069 Å, b = 6.441 Å, c = 8.399 Å, β = 98.64 °
Sr ×4 at 0.5000 0.5145 0.2500; neighbours 9 O at 2.53–2.85 Å
H ×8 at 0.3107 0.8004 0.6378; neighbours 1 O at 0.98 Å
H ×8 at 0.3601 0.7672 0.4813; neighbours 1 O at 0.97 Å
H ×8 at 0.4574 0.9995 0.6769; neighbours 1 O at 0.97 Å
C ×8 at 0.1762 0.2092 0.5191; neighbours 1 O at 1.25 Å, 2 C at 1.46 Å
C ×8 at 0.2304 0.2149 0.3790; neighbours 1 O at 1.25 Å, 2 C at 1.46 Å
O ×8 at 0.1236 0.2764 0.9026; neighbours 2 H at 0.97 Å, 1 Sr at 2.67 Å
O ×4 at 0.0000 0.4075 0.2500; neighbours 2 H at 0.97 Å, 1 Sr at 2.53 Å
O ×8 at 0.0859 0.1581 0.5342; neighbours 1 C at 1.25 Å, 2 Sr at 2.53–2.65 Å
O ×8 at 0.2028 0.8327 0.7342; neighbours 1 C at 1.25 Å, 1 Sr at 2.85 Å
Volume 174.7 Å³ per formula unit, formation energy -21.89 eV per formula unit

SrH6C2O6
Space group P2_12_12_1 (No. 19), 60 atoms in the conventional cell
Cell: a = 7.059 Å, b = 7.304 Å, c = 11.957 Å
Sr ×4 at 0.3017 0.2443 0.5715; neighbours 8 O at 2.52–2.65 Å
H ×4 at 0.3900 0.0677 0.3373; neighbours 1 O at 0.98 Å
H ×4 at 0.5199 0.9613 0.4198; neighbours 1 O at 0.99 Å
H ×4 at 0.2093 0.8832 0.6664; neighbours 1 O at 0.99 Å
H ×4 at 0.3841 0.9519 0.7385; neighbours 1 O at 0.98 Å
H ×4 at 0.9775 0.7918 0.4167; neighbours 1 C at 1.10 Å
H ×4 at 0.8716 0.0208 0.6887; neighbours 1 C at 1.10 Å
C ×4 at 0.7160 0.0248 0.6852; neighbours 1 H at 1.10 Å, 2 O at 1.25 Å
C ×4 at 0.0447 0.8542 0.4902; neighbours 1 H at 1.10 Å, 2 O at 1.26 Å
O ×4 at 0.6421 0.1196 0.6093; neighbours 1 C at 1.25 Å, 2 Sr at 2.61–2.63 Å
O ×4 at 0.6272 0.9339 0.7574; neighbours 1 C at 1.26 Å, 1 Sr at 2.52 Å
O ×4 at 0.0468 0.0262 0.4953; neighbours 1 C at 1.26 Å, 2 Sr at 2.54–2.57 Å
O ×4 at 0.1137 0.7493 0.5626; neighbours 1 C at 1.26 Å
O ×4 at 0.4731 0.0851 0.4020; neighbours 2 H at 0.98 Å, 2 Sr at 2.63–2.65 Å
O ×4 at 0.2519 0.9795 0.7184; neighbours 2 H at 0.98 Å, 1 Sr at 2.64 Å
Volume 154.1 Å³ per formula unit, formation energy -21.67 eV per formula unit

SrH6C2O6
Space group P2_12_12_1 (No. 19), 60 atoms in the conventional cell
Cell: a = 7.081 Å, b = 8.854 Å, c = 10.659 Å
Sr ×4 at 0.7718 0.8107 0.6131; neighbours 8 O at 2.46–2.75 Å
H ×4 at 0.7657 0.8569 0.1372; neighbours 1 O at 0.96 Å
H ×4 at 0.9148 0.3762 0.5276; neighbours 1 C at 1.10 Å
H ×4 at 0.1779 0.8716 0.1715; neighbours 1 O at 0.96 Å
H ×4 at 0.6805 0.8357 0.3176; neighbours 1 O at 1.02 Å
H ×4 at 0.0971 0.9451 0.8072; neighbours 1 C at 1.09 Å
H ×4 at 0.0192 0.4087 0.2665; neighbours 1 O at 1.02 Å
C ×4 at 0.9603 0.6179 0.0721; neighbours 1 O at 1.13 Å
C ×4 at 0.4810 0.1159 0.3797; neighbours 2 H at 1.09 Å, 1 O at 1.22 Å
O ×4 at 0.8678 0.2325 0.8874; neighbours 1 H at 1.02 Å, 1 O at 1.50 Å, 2 Sr at 2.63–2.64 Å
O ×4 at 0.4815 0.4845 0.5223; neighbours 1 C at 1.13 Å, 1 Sr at 2.75 Å
O ×4 at 0.5139 0.8706 0.4660; neighbours 1 O at 1.50 Å, 2 Sr at 2.46–2.50 Å
O ×4 at 0.6255 0.1856 0.3566; neighbours 1 C at 1.22 Å, 1 Sr at 2.69 Å
O ×4 at 0.7328 0.0695 0.7036; neighbours 1 H at 0.96 Å, 1 Sr at 2.50 Å
O ×4 at 0.6205 0.6094 0.7484; neighbours 2 H at 0.96–1.02 Å, 1 Sr at 2.53 Å
Volume 167.1 Å³ per formula unit, formation energy -15.24 eV per formula unit